# Crystal structure (calculated, from a machine-learned potential, ±1.2 kcal/mol per atom)

### MgPd2Al
Space group Fm-3m (No. 225), 16 atoms in the conventional cell
Cell: a = 6.157 Å
Mg ×4 at 0.0000 0.0000 0.0000
Al ×4 at 0.0000 0.5000 0.0000
Pd ×8 at 0.7500 0.2500 0.7500
Volume 58.3 Å³ per formula unit, formation energy -79 kcal/mol

# Crystal structures (±5 kJ/mol per atom)

Mg16PmAl12
Space group I-43m (No. 217), 58 atoms in the conventional cell
Cell: a = 10.518 Å
Pm ×2 at 0.5000 0.5000 0.5000; neighbours 12 Al at 3.22 Å, 4 Mg at 3.28 Å
Mg ×24 at 0.4620 0.8581 0.8581; neighbours 5 Al at 2.84–3.17 Å, 8 Mg at 3.02–3.50 Å
Mg ×8 at 0.6801 0.6801 0.6801; neighbours 6 Mg at 3.02–3.50 Å, 6 Al at 3.17 Å, 1 Pm at 3.28 Å
Al ×24 at 0.2218 0.5909 0.5909; neighbours 3 Al at 2.70–2.79 Å, 7 Mg at 2.84–3.17 Å, 1 Pm at 3.22 Å
Volume 581.7 Å³ per formula unit, formation energy -246 kJ/mol

---

MgPr3Al2
Space group P4/mmm (No. 123), 6 atoms in the conventional cell
Cell: a = 3.706 Å, c = 11.508 Å
Pr ×2 at 0.0000 0.0000 0.1806; neighbours 4 Al at 3.17 Å, 4 Mg at 3.34 Å, 6 Pr at 3.68–4.16 Å
Pr ×1 at 0.0000 0.0000 0.5000; neighbours 8 Al at 3.23 Å, 6 Pr at 3.68–3.71 Å
Mg ×1 at 0.5000 0.5000 0.0000; neighbours 8 Pr at 3.34 Å
Al ×2 at 0.5000 0.5000 0.3364; neighbours 8 Pr at 3.17–3.23 Å
Volume 158.1 Å³ per formula unit, formation energy -198 kJ/mol

---

Mg16PrAl12
Space group I-43m (No. 217), 58 atoms in the conventional cell
Cell: a = 10.528 Å
Pr ×2 at 0.5000 0.5000 0.5000; neighbours 12 Al at 3.23 Å, 4 Mg at 3.30 Å
Mg ×8 at 0.6808 0.3192 0.6808; neighbours 6 Mg at 3.02–3.50 Å, 6 Al at 3.19 Å, 1 Pr at 3.30 Å
Mg ×24 at 0.9619 0.3582 0.6418; neighbours 5 Al at 2.83–3.17 Å, 8 Mg at 3.02–3.50 Å
Al ×24 at 0.2213 0.4089 0.5911; neighbours 3 Al at 2.71–2.79 Å, 7 Mg at 2.83–3.19 Å, 1 Pr at 3.23 Å
Volume 583.4 Å³ per formula unit, formation energy -247 kJ/mol

---

MgPr2Al
Space group Fm-3m (No. 225), 16 atoms in the conventional cell
Cell: a = 7.531 Å
Pr ×8 at 0.7500 0.2500 0.7500; neighbours 4 Al at 3.26 Å, 4 Mg at 3.26 Å, 6 Pr at 3.77 Å
Mg ×4 at 0.5000 0.5000 0.0000; neighbours 8 Pr at 3.26 Å
Al ×4 at 0.0000 0.0000 0.5000; neighbours 8 Pr at 3.26 Å
Volume 106.8 Å³ per formula unit, formation energy -117 kJ/mol